# Relaxed crystal structures (calculated, from a machine-learned potential, ±0.03 eV per atom)

### Cs3Mo6P10O38
Space group P-1 (No. 2), 57 atoms in the conventional cell
Cell: a = 6.424 Å, b = 9.440 Å, c = 14.190 Å, α = 89.96 °, β = 88.59 °, γ = 74.02 °
Cs ×1 at 0.0000 0.0000 0.0000; neighbours 14 O at 2.94–3.80 Å
Cs ×2 at 0.0398 0.6220 0.7130; neighbours 13 O at 3.16–3.92 Å
Mo ×2 at 0.7399 0.3347 0.6118; neighbours 6 O at 1.83–2.07 Å
Mo ×2 at 0.7148 0.3711 0.8632; neighbours 6 O at 1.84–2.06 Å
Mo ×2 at 0.6197 0.0420 0.2495; neighbours 6 O at 2.00–2.06 Å
P ×2 at 0.7094 0.7686 0.4120; neighbours 4 O at 1.51–1.61 Å
P ×2 at 0.4957 0.2956 0.4238; neighbours 4 O at 1.51–1.60 Å
P ×2 at 0.8436 0.0451 0.7471; neighbours 4 O at 1.52–1.54 Å
P ×2 at 0.5098 0.7212 0.9404; neighbours 4 O at 1.50–1.61 Å
P ×2 at 0.2602 0.2840 0.8850; neighbours 4 O at 1.50–1.61 Å
O ×2 at 0.6543 0.5917 0.8876; neighbours 1 P at 1.50 Å, 1 Mo at 2.04 Å, 1 Cs at 3.53 Å
O ×2 at 0.3405 0.2229 0.9874; neighbours 2 P at 1.61 Å, 1 Cs at 3.43 Å
O ×2 at 0.6276 0.8046 0.5194; neighbours 2 P at 1.60 Å, 1 Cs at 3.92 Å
O ×2 at 0.2545 0.6091 0.2650; neighbours 2 Mo at 1.83 Å, 1 Cs at 3.27 Å
O ×2 at 0.5779 0.6720 0.3716; neighbours 1 P at 1.52 Å, 1 Mo at 2.07 Å, 1 Cs at 3.36 Å
O ×2 at 0.9761 0.6333 0.1041; neighbours 1 P at 1.51 Å, 1 Mo at 2.04 Å, 2 Cs at 3.56–3.80 Å
O ×2 at 0.0738 0.9429 0.7584; neighbours 1 P at 1.54 Å, 1 Mo at 2.01 Å, 2 Cs at 3.16–3.47 Å
O ×2 at 0.3894 0.3889 0.8538; neighbours 1 P at 1.52 Å, 1 Mo at 2.06 Å, 1 Cs at 3.37 Å
O ×2 at 0.3030 0.0587 0.2506; neighbours 1 P at 1.53 Å, 1 Mo at 2.00 Å, 1 Cs at 3.24 Å
O ×2 at 0.1722 0.8769 0.3473; neighbours 1 P at 1.52 Å, 1 Mo at 2.01 Å
O ×2 at 0.0569 0.3231 0.5854; neighbours 1 P at 1.51 Å, 1 Mo at 2.03 Å, 1 Cs at 3.33 Å
O ×2 at 0.6699 0.3157 0.0015; neighbours 1 P at 1.52 Å, 1 Mo at 2.06 Å, 1 Cs at 3.15 Å
O ×2 at 0.5810 0.1484 0.1216; neighbours 1 P at 1.50 Å, 1 Mo at 2.06 Å, 1 Cs at 3.14 Å
O ×2 at 0.6579 0.5514 0.5722; neighbours 1 P at 1.51 Å, 1 Mo at 2.05 Å, 1 Cs at 3.41 Å
O ×2 at 0.3260 0.0812 0.6317; neighbours 1 P at 1.51 Å, 1 Mo at 2.03 Å
O ×2 at 0.2924 0.1491 0.8247; neighbours 1 P at 1.50 Å, 1 Mo at 2.02 Å, 1 Cs at 3.59 Å
O ×2 at 0.5345 0.2373 0.3240; neighbours 1 P at 1.51 Å, 1 Mo at 2.06 Å, 2 Cs at 3.38–3.61 Å
O ×2 at 0.7082 0.2831 0.4728; neighbours 1 P at 1.52 Å, 1 Mo at 2.06 Å, 1 Cs at 3.31 Å
O ×2 at 0.2151 0.8504 0.1678; neighbours 1 P at 1.53 Å, 1 Mo at 2.06 Å, 1 Cs at 2.94 Å
Volume 827.0 Å³ per formula unit, formation energy -133.70 eV per formula unit

---

### CsMoP2O7
Space group P2_1/c (No. 14), 44 atoms in the conventional cell
Cell: a = 7.682 Å, b = 10.329 Å, c = 8.473 Å, β = 104.76 °
Cs ×4 at 0.8055 0.6919 0.4517; neighbours 12 O at 2.96–3.98 Å
Mo ×4 at 0.7627 0.1003 0.2413; neighbours 6 O at 2.07–2.12 Å
P ×4 at 0.5700 0.1313 0.8133; neighbours 4 O at 1.50–1.61 Å
P ×4 at 0.8695 0.4031 0.1712; neighbours 4 O at 1.49–1.61 Å
O ×4 at 0.6759 0.0588 0.6968; neighbours 2 P at 1.61 Å, 1 Cs at 3.36 Å
O ×4 at 0.9974 0.9980 0.2269; neighbours 1 P at 1.52 Å, 1 Mo at 2.12 Å, 2 Cs at 3.12 Å
O ×4 at 0.5580 0.2259 0.2680; neighbours 1 P at 1.52 Å, 1 Mo at 2.09 Å, 1 Cs at 2.96 Å
O ×4 at 0.8557 0.0887 0.4926; neighbours 1 P at 1.49 Å, 1 Mo at 2.07 Å, 1 Cs at 3.39 Å
O ×4 at 0.9140 0.2325 0.7405; neighbours 1 P at 1.52 Å, 1 Mo at 2.08 Å, 2 Cs at 2.96–3.11 Å
O ×4 at 0.6766 0.3969 0.4850; neighbours 1 P at 1.50 Å, 1 Mo at 2.10 Å, 3 Cs at 3.24–3.98 Å
O ×4 at 0.6175 0.5745 0.7327; neighbours 1 P at 1.51 Å, 1 Mo at 2.11 Å, 2 Cs at 3.16–3.31 Å
Volume 162.5 Å³ per formula unit, formation energy -26.38 eV per formula unit

---

### Cs2Mo3P3O17
Space group P2_1/c (No. 14), 100 atoms in the conventional cell
Cell: a = 10.761 Å, b = 9.506 Å, c = 15.803 Å, β = 111.59 °
Cs ×4 at 0.6750 0.3784 0.0088; neighbours 14 O at 3.13–4.06 Å
Cs ×4 at 0.0935 0.8764 0.7072; neighbours 10 O at 2.95–3.91 Å
Mo ×4 at 0.5465 0.1188 0.7446; neighbours 6 O at 1.67–2.14 Å
Mo ×4 at 0.7463 0.6212 0.5615; neighbours 6 O at 1.70–2.17 Å
Mo ×4 at 0.9220 0.7535 0.9039; neighbours 6 O at 1.70–2.26 Å
P ×4 at 0.6627 0.8240 0.7015; neighbours 4 O at 1.53 Å
P ×4 at 0.1676 0.5955 0.5693; neighbours 4 O at 1.51–1.55 Å
P ×4 at 0.5436 0.4012 0.6220; neighbours 4 O at 1.51–1.55 Å
O ×4 at 0.5459 0.9728 0.8352; neighbours 1 P at 1.53 Å, 1 Mo at 2.00 Å
O ×4 at 0.7703 0.4406 0.5021; neighbours 1 P at 1.55 Å, 1 Mo at 2.02 Å, 1 Cs at 3.22 Å
O ×4 at 0.7702 0.7595 0.7851; neighbours 1 P at 1.53 Å, 1 Mo at 1.98 Å, 1 Cs at 3.91 Å
O ×4 at 0.8967 0.5846 0.9295; neighbours 1 Mo at 1.70 Å, 2 Cs at 2.96–3.65 Å
O ×4 at 0.0413 0.7362 0.8575; neighbours 1 Mo at 1.70 Å, 3 Cs at 2.95–3.71 Å
O ×4 at 0.6919 0.7907 0.6154; neighbours 1 P at 1.54 Å, 1 Mo at 2.01 Å, 2 Cs at 3.54–3.80 Å
O ×4 at 0.2688 0.6716 0.6493; neighbours 1 P at 1.51 Å, 1 Mo at 2.14 Å, 2 Cs at 3.07–3.40 Å
O ×4 at 0.6612 0.9848 0.7043; neighbours 1 P at 1.53 Å, 1 Mo at 2.03 Å, 2 Cs at 3.40–4.06 Å
O ×4 at 0.8969 0.6156 0.6482; neighbours 1 Mo at 1.70 Å, 2 Cs at 3.17–3.20 Å
O ×4 at 0.0560 0.7063 0.5270; neighbours 1 P at 1.55 Å, 1 Mo at 1.99 Å, 2 Cs at 3.17–3.55 Å
O ×4 at 0.5365 0.8627 0.9758; neighbours 1 P at 1.51 Å, 1 Mo at 2.17 Å, 1 Cs at 3.30 Å
O ×4 at 0.6647 0.4945 0.6313; neighbours 1 P at 1.54 Å, 1 Mo at 2.04 Å, 2 Cs at 3.11–4.06 Å
O ×4 at 0.7811 0.7878 0.9783; neighbours 2 Mo at 1.73–2.26 Å
O ×4 at 0.5263 0.7643 0.6915; neighbours 1 P at 1.53 Å, 1 Mo at 2.03 Å, 1 Cs at 3.29 Å
O ×4 at 0.6061 0.2670 0.6765; neighbours 1 P at 1.55 Å, 1 Mo at 2.02 Å, 2 Cs at 3.25–3.31 Å
O ×4 at 0.5978 0.5739 0.8378; neighbours 1 Mo at 1.67 Å, 1 Cs at 3.13 Å
O ×4 at 0.8914 0.9674 0.9018; neighbours 1 P at 1.52 Å, 1 Mo at 2.06 Å
Volume 375.8 Å³ per formula unit, formation energy -58.36 eV per formula unit

---

### CsMo2P3O13
Space group P2/c (No. 13), 38 atoms in the conventional cell
Cell: a = 7.380 Å, b = 8.422 Å, c = 9.010 Å, β = 101.87 °
Cs ×2 at 0.0000 0.7682 0.2500; neighbours 16 O at 3.17–3.92 Å
Mo ×4 at 0.7224 0.7665 0.5708; neighbours 6 O at 1.67–2.18 Å
P ×4 at 0.6558 0.4394 0.3653; neighbours 4 O at 1.50–1.60 Å
P ×2 at 0.5000 0.0464 0.7500; neighbours 4 O at 1.52 Å
O ×2 at 0.5000 0.5354 0.2500; neighbours 2 P at 1.60 Å
O ×4 at 0.0652 0.1584 0.4126; neighbours 1 Mo at 1.67 Å, 2 Cs at 3.23–3.59 Å
O ×4 at 0.4418 0.3265 0.0482; neighbours 1 P at 1.50 Å, 1 Mo at 2.18 Å, 1 Cs at 3.86 Å
O ×4 at 0.7732 0.3580 0.2678; neighbours 1 P at 1.52 Å, 1 Mo at 2.03 Å, 1 Cs at 3.86 Å
O ×4 at 0.2268 0.5619 0.0356; neighbours 1 P at 1.51 Å, 1 Mo at 2.04 Å, 2 Cs at 3.30–3.92 Å
O ×4 at 0.3791 0.9484 0.8325; neighbours 1 P at 1.52 Å, 1 Mo at 1.98 Å, 1 Cs at 3.64 Å
O ×4 at 0.3699 0.8480 0.1384; neighbours 1 P at 1.53 Å, 1 Mo at 1.99 Å, 1 Cs at 3.17 Å
Volume 274.0 Å³ per formula unit, formation energy -44.59 eV per formula unit

---

### CsMo2P3O13
Space group P2_1 (No. 4), 76 atoms in the conventional cell
Cell: a = 6.384 Å, b = 19.380 Å, c = 9.815 Å, β = 106.93 °
Cs ×2 at 0.7701 0.9145 0.4951; neighbours 15 O at 3.03–4.06 Å
Cs ×2 at 0.7829 0.7480 0.8658; neighbours 13 O at 2.95–4.03 Å
Mo ×2 at 0.0606 0.0357 0.8919; neighbours 6 O at 1.66–2.24 Å
Mo ×2 at 0.1442 0.7448 0.5729; neighbours 6 O at 1.66–2.19 Å
Mo ×2 at 0.4385 0.7886 0.1304; neighbours 6 O at 1.66–2.15 Å
Mo ×2 at 0.3563 0.0725 0.4460; neighbours 6 O at 1.66–2.17 Å
P ×2 at 0.2619 0.8763 0.8100; neighbours 4 O at 1.50–1.59 Å
P ×2 at 0.5985 0.7329 0.4693; neighbours 4 O at 1.52–1.53 Å
P ×2 at 0.9880 0.8229 0.2212; neighbours 4 O at 1.50–1.59 Å
P ×2 at 0.2403 0.9458 0.2068; neighbours 4 O at 1.50–1.60 Å
P ×2 at 0.9010 0.0884 0.5437; neighbours 4 O at 1.52 Å
P ×2 at 0.5170 0.0000 0.8015; neighbours 4 O at 1.50–1.62 Å
O ×2 at 0.1662 0.9999 0.0941; neighbours 1 P at 1.50 Å, 1 Mo at 2.02 Å
O ×2 at 0.0638 0.1176 0.9421; neighbours 1 Mo at 1.66 Å, 1 Cs at 3.13 Å
O ×2 at 0.7555 0.0079 0.8863; neighbours 1 P at 1.52 Å, 1 Mo at 2.01 Å
O ×2 at 0.9461 0.0504 0.6845; neighbours 1 P at 1.52 Å, 1 Mo at 1.97 Å, 1 Cs at 3.23 Å
O ×2 at 0.0922 0.9256 0.8309; neighbours 1 P at 1.50 Å, 1 Mo at 2.24 Å, 2 Cs at 3.35–4.03 Å
O ×2 at 0.3358 0.8214 0.9237; neighbours 1 P at 1.51 Å, 1 Mo at 2.04 Å, 2 Cs at 3.38–3.69 Å
O ×2 at 0.4776 0.9180 0.8108; neighbours 2 P at 1.59–1.62 Å, 2 Cs at 3.79–4.06 Å
O ×2 at 0.1853 0.8408 0.6652; neighbours 1 P at 1.53 Å, 1 Mo at 2.05 Å, 1 Cs at 3.05 Å
O ×2 at 0.0769 0.6663 0.4331; neighbours 1 P at 1.53 Å, 1 Mo at 2.01 Å
O ×2 at 0.2072 0.6995 0.7233; neighbours 1 Mo at 1.66 Å, 2 Cs at 3.52–3.65 Å
O ×2 at 0.8267 0.7539 0.5632; neighbours 1 P at 1.53 Å, 1 Mo at 2.01 Å, 2 Cs at 3.06–3.18 Å
O ×2 at 0.0451 0.8056 0.3764; neighbours 1 P at 1.50 Å, 1 Mo at 2.19 Å, 1 Cs at 3.18 Å
O ×2 at 0.4500 0.7513 0.5614; neighbours 1 P at 1.53 Å, 1 Mo at 1.99 Å, 2 Cs at 3.12–3.92 Å
O ×2 at 0.5402 0.7795 0.3394; neighbours 1 P at 1.52 Å, 1 Mo at 1.97 Å, 1 Cs at 3.17 Å
O ×2 at 0.1232 0.7862 0.1387; neighbours 1 P at 1.52 Å, 1 Mo at 2.04 Å, 1 Cs at 3.01 Å
O ×2 at 0.7483 0.8138 0.1383; neighbours 1 P at 1.52 Å, 1 Mo at 2.02 Å, 2 Cs at 3.03–3.98 Å
O ×2 at 0.0248 0.9037 0.2086; neighbours 2 P at 1.59 Å, 1 Cs at 3.64 Å
O ×2 at 0.4423 0.7063 0.0838; neighbours 1 Mo at 1.66 Å, 1 Cs at 3.56 Å
O ×2 at 0.4039 0.8952 0.1813; neighbours 1 P at 1.51 Å, 1 Mo at 2.15 Å, 1 Cs at 3.30 Å
O ×2 at 0.3243 0.9773 0.3546; neighbours 1 P at 1.52 Å, 1 Mo at 2.03 Å, 1 Cs at 3.03 Å
O ×2 at 0.4147 0.1574 0.5738; neighbours 1 P at 1.52 Å, 1 Mo at 2.04 Å
O ×2 at 0.2781 0.1171 0.2947; neighbours 1 Mo at 1.66 Å, 1 Cs at 2.95 Å
O ×2 at 0.6721 0.0684 0.4515; neighbours 1 P at 1.53 Å, 1 Mo at 2.00 Å, 1 Cs at 3.05 Å
O ×2 at 0.4669 0.0168 0.6457; neighbours 1 P at 1.50 Å, 1 Mo at 2.17 Å, 1 Cs at 3.39 Å
O ×2 at 0.0567 0.0602 0.4650; neighbours 1 P at 1.53 Å, 1 Mo at 1.99 Å, 1 Cs at 3.42 Å
O ×2 at 0.3715 0.0355 0.8772; neighbours 1 P at 1.51 Å, 1 Mo at 2.03 Å
Volume 290.4 Å³ per formula unit, formation energy -44.65 eV per formula unit

---

### CsRbMo3P3O17
Space group P2_1/c (No. 14), 100 atoms in the conventional cell
Cell: a = 10.716 Å, b = 9.474 Å, c = 15.706 Å, β = 111.37 °
Cs ×4 at 0.6772 0.3802 0.5103; neighbours 12 O at 3.15–3.77 Å
Rb ×4 at 0.1147 0.8699 0.2112; neighbours 8 O at 2.80–3.31 Å
Mo ×4 at 0.5461 0.1229 0.2445; neighbours 6 O at 1.67–2.14 Å
Mo ×4 at 0.7474 0.6260 0.0596; neighbours 6 O at 1.69–2.18 Å
Mo ×4 at 0.9252 0.7565 0.3989; neighbours 6 O at 1.70–2.27 Å
P ×4 at 0.5452 0.4051 0.1223; neighbours 4 O at 1.51–1.55 Å
P ×4 at 0.6617 0.8288 0.1988; neighbours 4 O at 1.52 Å
P ×4 at 0.1670 0.5973 0.0689; neighbours 4 O at 1.51–1.55 Å
O ×4 at 0.7698 0.4430 0.0019; neighbours 1 P at 1.55 Å, 1 Mo at 2.01 Å, 1 Cs at 3.24 Å
O ×4 at 0.5988 0.5801 0.3385; neighbours 1 Mo at 1.67 Å, 1 Cs at 3.15 Å
O ×4 at 0.5458 0.9758 0.3348; neighbours 1 P at 1.53 Å, 1 Mo at 1.99 Å
O ×4 at 0.0569 0.7097 0.0245; neighbours 1 P at 1.55 Å, 1 Mo at 1.99 Å, 1 Rb at 3.16 Å, 1 Cs at 3.49 Å
O ×4 at 0.9051 0.5831 0.4192; neighbours 1 Mo at 1.70 Å, 1 Rb at 2.83 Å, 1 Cs at 3.77 Å
O ×4 at 0.6094 0.2718 0.1784; neighbours 1 P at 1.55 Å, 1 Mo at 2.01 Å, 1 Rb at 2.98 Å, 1 Cs at 3.31 Å
O ×4 at 0.6659 0.4996 0.1318; neighbours 1 P at 1.54 Å, 1 Mo at 2.05 Å, 1 Rb at 2.98 Å
O ×4 at 0.8975 0.6232 0.1473; neighbours 1 Mo at 1.69 Å, 2 Rb at 3.19–3.31 Å
O ×4 at 0.8938 0.9709 0.4013; neighbours 1 P at 1.52 Å, 1 Mo at 2.06 Å
O ×4 at 0.6604 0.9901 0.2023; neighbours 1 P at 1.53 Å, 1 Mo at 2.03 Å, 1 Cs at 3.32 Å
O ×4 at 0.5254 0.7687 0.1898; neighbours 1 P at 1.53 Å, 1 Mo at 2.03 Å, 1 Cs at 3.28 Å
O ×4 at 0.7703 0.7640 0.2818; neighbours 1 P at 1.52 Å, 1 Mo at 1.98 Å
O ×4 at 0.6892 0.7967 0.1113; neighbours 1 P at 1.54 Å, 1 Mo at 2.01 Å, 2 Cs at 3.43–3.77 Å
O ×4 at 0.2679 0.6748 0.1488; neighbours 1 P at 1.51 Å, 1 Mo at 2.14 Å, 1 Rb at 2.87 Å, 1 Cs at 3.38 Å
O ×4 at 0.5356 0.8630 0.4750; neighbours 1 P at 1.51 Å, 1 Mo at 2.18 Å, 1 Cs at 3.31 Å
O ×4 at 0.7829 0.7841 0.4754; neighbours 2 Mo at 1.73–2.27 Å
O ×4 at 0.0447 0.7531 0.3514; neighbours 1 Mo at 1.70 Å, 1 Rb at 2.80 Å, 1 Cs at 3.24 Å
Volume 371.2 Å³ per formula unit, formation energy -58.24 eV per formula unit

# Crystal structures of Cs2MoS2O2 (±1.1 kcal/mol)

A) Pbcn, 193.1 Å³ per formula unit, energy above the lowest 0.1 kcal/mol; a = 9.046 Å, b = 7.708 Å, c = 11.079 Å
   Cs (0.391, 0.207, 0.911): 3 O at 3.00–3.05 Å, 6 S at 3.59–4.26 Å
   Mo (0.000, 0.192, 0.750): 2 O at 1.75 Å, 2 S at 2.22 Å
   S (0.175, 0.026, 0.670): 1 Mo at 2.22 Å, 6 Cs at 3.59–4.26 Å
   O (0.075, 0.319, 0.865): 1 Mo at 1.75 Å, 3 Cs at 3.00–3.05 Å

B) C2/c, 191.9 Å³ per formula unit, energy above the lowest 0.0 kcal/mol; a = 11.657 Å, b = 7.622 Å, c = 9.887 Å, β = 119.1 °
   Cs (0.200, 0.557, 0.834): 3 O at 3.00–3.06 Å, 6 S at 3.54–4.35 Å
   Mo (0.000, 0.078, 0.750): 2 O at 1.75 Å, 2 S at 2.22 Å
   S (0.985, 0.249, 0.560): 1 Mo at 2.22 Å, 6 Cs at 3.54–4.35 Å
   O (0.141, 0.950, 0.819): 1 Mo at 1.75 Å, 3 Cs at 3.00–3.06 Å